Crystal structures (computed, ±0.03 eV per atom)

Li5Mn5V2O12
Space group P1 (No. 1), 24 atoms in the conventional cell
Cell: a = 5.149 Å, b = 5.152 Å, c = 9.733 Å, α = 81.21 °, β = 85.80 °, γ = 60.06 °
Li ×1 at 0.1746 0.1645 0.7457
Li ×1 at 0.8296 0.3211 0.2552
Li ×1 at 0.1745 0.6628 0.2541
Li ×1 at 0.8297 0.8471 0.7453
Li ×1 at 0.1758 0.9123 0.5006
Mn ×1 at 0.8397 0.0819 0.0006
Mn ×1 at 0.4929 0.0022 0.2528
Mn ×1 at 0.4992 0.5017 0.7471
Mn ×1 at 0.1525 0.4220 0.9993
Mn ×1 at 0.8529 0.5740 0.5000
V ×1 at 0.5009 0.2497 0.5000
V ×1 at 0.4972 0.7513 0.0001
O ×1 at 0.7972 0.9697 0.3709
O ×1 at 0.8003 0.2308 0.6286
O ×1 at 0.4977 0.1018 0.8826
O ×1 at 0.4948 0.4017 0.1173
O ×1 at 0.1983 0.2689 0.3744
O ×1 at 0.2012 0.5321 0.6258
O ×1 at 0.8055 0.4697 0.8674
O ×1 at 0.7955 0.7274 0.1299
O ×1 at 0.5022 0.5772 0.3901
O ×1 at 0.5032 0.9201 0.6098
O ×1 at 0.1972 0.7763 0.8695
O ×1 at 0.1874 0.0335 0.1329
Volume 221.1 Å³ per formula unit, formation energy -54.12 eV per formula unit

Li3MnV4O12
Space group P1 (No. 1), 20 atoms in the conventional cell
Cell: a = 5.763 Å, b = 6.741 Å, c = 6.784 Å, α = 78.71 °, β = 73.42 °, γ = 72.83 °
Li ×1 at 0.4798 0.9157 0.0929
Li ×1 at 0.0245 0.7100 0.2715
Li ×1 at 0.5447 0.2586 0.7160
Mn ×1 at 0.9900 0.0806 0.9282
V ×1 at 0.5193 0.8110 0.6190
V ×1 at 0.0227 0.6214 0.8044
V ×1 at 0.4768 0.3855 0.1934
V ×1 at 0.9898 0.1806 0.3831
O ×1 at 0.4029 0.9977 0.7785
O ×1 at 0.5130 0.9195 0.3837
O ×1 at 0.9149 0.7763 0.9934
O ×1 at 0.3409 0.6168 0.6818
O ×1 at 0.4684 0.6264 0.0801
O ×1 at 0.8420 0.6879 0.6113
O ×1 at 0.6593 0.3242 0.3760
O ×1 at 0.0338 0.3803 0.9103
O ×1 at 0.1600 0.3955 0.3161
O ×1 at 0.5899 0.2153 0.0108
O ×1 at 0.9380 0.0991 0.6396
O ×1 at 0.0893 0.9975 0.2098
Volume 239.6 Å³ per formula unit, formation energy -47.80 eV per formula unit

LiMn2V4O8
Space group F-43m (No. 216), 60 atoms in the conventional cell
Cell: a = 8.699 Å
Li ×4 at 0.0000 0.5000 0.0000
Mn ×4 at 0.7500 0.2500 0.7500
Mn ×4 at 0.5000 0.5000 0.0000
V ×16 at 0.1359 0.3641 0.8641
O ×16 at 0.1123 0.3877 0.1123
O ×16 at 0.3645 0.3645 0.8645
Volume 164.6 Å³ per formula unit, formation energy -31.07 eV per formula unit

Li2MnV4O14
Space group P-1 (No. 2), 21 atoms in the conventional cell
Cell: a = 3.536 Å, b = 7.999 Å, c = 9.651 Å, α = 84.90 °, β = 80.74 °, γ = 85.39 °
Li ×2 at 0.0800 0.8070 0.4801
Mn ×1 at 0.0000 0.0000 0.0000
V ×2 at 0.0574 0.6540 0.8184
V ×2 at 0.5997 0.3433 0.8443
O ×2 at 0.1221 0.6558 0.6500
O ×2 at 0.5473 0.5950 0.8684
O ×2 at 0.0759 0.3966 0.8847
O ×2 at 0.0290 0.8597 0.8530
O ×2 at 0.6137 0.1390 0.9208
O ×2 at 0.6880 0.3285 0.6775
O ×2 at 0.4543 0.0787 0.5177
Volume 267.8 Å³ per formula unit, formation energy -44.28 eV per formula unit

Li2Mn2V3O12
Space group P2_1/c (No. 14), 76 atoms in the conventional cell
Cell: a = 8.965 Å, b = 8.711 Å, c = 15.433 Å, β = 124.90 °
Li ×4 at 0.0396 0.2843 0.8127
Li ×4 at 0.5733 0.7721 0.8039
Mn ×4 at 0.1300 0.9764 0.8807
Mn ×4 at 0.6302 0.4740 0.8842
V ×4 at 0.4717 0.2466 0.0024
V ×4 at 0.9477 0.6093 0.8506
V ×4 at 0.7643 0.1050 0.8650
O ×4 at 0.1176 0.5453 0.9660
O ×4 at 0.8339 0.0538 0.9889
O ×4 at 0.5033 0.3703 0.9312
O ×4 at 0.3504 0.8733 0.9295
O ×4 at 0.2613 0.1593 0.9125
O ×4 at 0.5481 0.6621 0.9052
O ×4 at 0.9377 0.1074 0.8433
O ×4 at 0.7435 0.6036 0.8389
O ×4 at 0.9869 0.7939 0.8279
O ×4 at 0.6684 0.2848 0.8338
O ×4 at 0.6087 0.9782 0.7813
O ×4 at 0.9311 0.4828 0.7577
Volume 247.1 Å³ per formula unit, formation energy -42.44 eV per formula unit

Li2MnV3O8
Space group P-1 (No. 2), 14 atoms in the conventional cell
Cell: a = 5.727 Å, b = 5.769 Å, c = 5.808 Å, α = 118.65 °, β = 117.19 °, γ = 92.13 °
Li ×2 at 0.3770 0.1213 0.2439
Mn ×1 at 0.5000 0.5000 0.0000
V ×1 at 0.0000 0.5000 0.0000
V ×1 at 0.0000 0.0000 0.5000
V ×1 at 0.0000 0.5000 0.5000
O ×2 at 0.7843 0.2627 0.5378
O ×2 at 0.2344 0.2568 0.9681
O ×2 at 0.2368 0.7089 0.9764
O ×2 at 0.2155 0.2416 0.4954
Volume 141.5 Å³ per formula unit, formation energy -33.93 eV per formula unit